Isostructural CuLMo2O8, L = Pr, Nd, Sm, Eu, Gd, Tb, Dy and Ho, Pbca (No. 61) (calculated, machine-learned potential, ±3 kJ/mol per atom)

compound: CuPrMo2O8, CuNdMo2O8, CuSmMo2O8, CuEuMo2O8, CuGdMo2O8, CuTbMo2O8, CuDyMo2O8, CuHoMo2O8
a (Å): 9.815, 9.791, 9.739, 9.724, 9.702, 9.675, 9.647, 9.621
b (Å): 14.796, 14.752, 14.680, 14.656, 14.617, 14.581, 14.547, 14.508
c (Å): 10.386, 10.347, 10.291, 10.270, 10.231, 10.198, 10.174, 10.145
volume per formula unit (Å³): 188.5, 186.8, 183.9, 182.9, 181.4, 179.8, 178.5, 177.0
formation energy from the elements (kJ/mol): -2615, -2618, -2616, -2529, -2619, -2624, -2631, -2634

---

Median bond lengths in relaxed crystals

bond: Mo–F, Mo–F
neighbours: 6, 7
average length, median (Å): 2.03, 1.98
average length, middle 80% (Å): 1.96–2.04, 1.88–2.04
crystals: 62, 4
example: MoF3, MoF4

---

Average Ca voltages between lowest structures, 0 K (±0.12 V)

| composition without Ca | step | Ca per unit of it | voltage against Ca metal (V) |
| --- | --- | --- | --- |
| MoF5 | MoF5 to CaMoF5 | 0 to 1 | 3.78 |
| MoF6 | MoF6 to CaMoF6 | 0 to 1 | 4.21 |

---

Median bond lengths in relaxed crystals

Mo(IV)–F: neighbours 6; average length, median 1.96 Å; average length, middle 80% 1.96–1.96 Å; crystals 5; example MgMoF6.

---

Mixtures of solids and their lowest-energy products at 0 K

MoF6 + RhF3: no products of lower energy found
IrF3 + Ho = Ir + HoF3   -277 ± 2 kcal/mol
RuSe2 + GeSe2: no products of lower energy found
Cr2Te3 + PbTe: no products of lower energy found
AcBr3 + SrBr2: no products of lower energy found
WS2 + ZnS: no products of lower energy found
4 AlBr3 + 3 In = Al + 3 AlInBr4   -12 ± 9 kcal/mol
Tb2O3 + Th: no products of lower energy found
SmI3 + TiI4: no products of lower energy found
PrBr3 + Hg: no products of lower energy found

---

2 MoF6 + 4 Tl -> MoF3 + MoF5 + 4 TlF   -387 ± 30 kJ/mol
PCl3 + 3 Li -> P + 3 LiCl   -911 ± 13 kJ/mol

---

MoF6 + Xe: no products of lower energy found

Cr2Te3 + 2 Sc = 2 Cr + Sc2Te3
Formation energies (kJ/mol): Cr2Te3 -170.8; Sc 0.0; Cr 0.0; Sc2Te3 -690.5.
ΔE = 2×(0.0) + 1×(-690.5) − 1×(-170.8) − 2×(0.0) ≈ -520 ± 30 kJ/mol

ZnO + MoO3 = ZnMoO4
Formation energies (kJ/mol): ZnO -352; MoO3 -753; ZnMoO4 -1138.
ΔE = 1×(-1138) − 1×(-352) − 1×(-753) = -33 ± 10 kJ/mol

---

MoF6 + SbF5: no products of lower energy found
MgTe + MoTe2: no products of lower energy found